Crystal structure (calculated, machine-learned potential, ±0.05 eV per atom)

### FeNi2As2
Space group Imm2 (No. 44), 30 atoms in the conventional cell
Cell: a = 6.799 Å, b = 10.459 Å, c = 5.969 Å
Fe ×2 at 0.5000 0.5000 0.2062
Fe ×4 at 0.0000 0.7099 0.5762
Ni ×4 at 0.8042 0.5000 0.4880
Ni ×8 at 0.7879 0.8783 0.3714
As ×2 at 0.5000 0.0000 0.3125
As ×2 at 0.5000 0.5000 0.6436
As ×8 at 0.7338 0.8313 0.7434
Volume 70.7 Å³ per formula unit, formation energy -1.01 eV per formula unit